# Crystal structures (calculated, ±0.9 kcal/mol per atom)

Ba2HoUO6
Space group Fm-3m (No. 225), 40 atoms in the conventional cell
Cell: a = 8.703 Å
Ba ×8; neighbours 12 O at 3.08 Å
Ho ×4; neighbours 6 O at 2.22 Å
U ×4; neighbours 6 O at 2.13 Å
O ×24; neighbours 1 U at 2.13 Å, 1 Ho at 2.22 Å, 4 Ba at 3.08 Å
Volume 164.8 Å³ per formula unit, formation energy −830 kcal/mol
Same arrangement of atoms: Rb2CuPrCl6, Ba2DyNbO6, Cs2RbErCl6, Sr2NdSbO6

BaZnHo2O5
Space group Pnma (No. 62), 36 atoms in the conventional cell
Cell: a = 12.274 Å, b = 5.682 Å, c = 7.029 Å
Ba ×4; neighbours 11 O at 2.70–3.26 Å
Ho ×4; neighbours 7 O at 2.28–2.35 Å
Ho ×4; neighbours 7 O at 2.28–2.37 Å
Zn ×4; neighbours 5 O at 1.97–2.12 Å
O ×4; neighbours 1 Zn at 1.97 Å, 2 Ho at 2.30–2.37 Å, 3 Ba at 2.70–2.84 Å
O ×8; neighbours 1 Zn at 2.12 Å, 3 Ho at 2.33–2.35 Å, 2 Ba at 2.87–3.00 Å
O ×8; neighbours 1 Zn at 2.02 Å, 3 Ho at 2.28–2.34 Å, 2 Ba at 3.06–3.26 Å
Volume 122.5 Å³ per formula unit, formation energy −677 kcal/mol

Ba3Ho2P4S16
Space group Pbcn (No. 60), 100 atoms in the conventional cell
Cell: a = 19.001 Å, b = 10.215 Å, c = 12.558 Å
Ba ×8; neighbours 9 S at 3.21–3.52 Å
Ba ×4; neighbours 8 S at 3.24–3.37 Å
Ho ×8; neighbours 8 S at 2.72–3.00 Å
P ×8; neighbours 4 S at 2.00–2.05 Å
P ×8; neighbours 4 S at 2.01–2.07 Å
S ×8; neighbours 1 P at 2.02 Å, 1 Ho at 2.76 Å, 2 Ba at 3.21–3.33 Å
S ×8; neighbours 1 P at 2.04 Å, 1 Ho at 2.72 Å, 1 Ba at 3.24 Å
S ×8; neighbours 1 P at 2.06 Å, 3 Ba at 3.25–3.30 Å
S ×8; neighbours 1 P at 2.07 Å, 1 Ho at 2.82 Å, 2 Ba at 3.31–3.52 Å
S ×8; neighbours 1 P at 2.01 Å, 2 Ba at 3.23–3.37 Å
S ×8; neighbours 1 P at 2.00 Å, 1 Ho at 2.89 Å, 1 Ba at 3.38 Å
S ×8; neighbours 1 P at 2.05 Å, 2 Ho at 2.88–3.00 Å, 1 Ba at 3.36 Å
S ×8; neighbours 1 P at 2.04 Å, 2 Ho at 2.79–2.85 Å, 1 Ba at 3.29 Å
Volume 609.4 Å³ per formula unit, formation energy −808 kcal/mol

BaHo2Te4
Space group Pnma (No. 62), 28 atoms in the conventional cell
Cell: a = 13.573 Å, b = 4.421 Å, c = 16.054 Å
Ba ×4; neighbours 8 Te at 3.50–3.69 Å, 7 Ho at 4.30–5.02 Å, 2 Ba at 4.42 Å
Ho ×4; neighbours 6 Te at 3.02–3.07 Å, 4 Ho at 4.42 Å, 5 Ba at 4.77–5.02 Å
Ho ×4; neighbours 6 Te at 3.02–3.07 Å, 2 Ba at 4.30–4.46 Å, 4 Ho at 4.42–4.46 Å
Te ×4; neighbours 3 Ho at 3.02–3.04 Å, 2 Ba at 3.67 Å
Te ×4; neighbours 3 Ho at 3.04 Å, 2 Ba at 3.50 Å
Te ×4; neighbours 3 Ho at 3.07 Å, 2 Ba at 3.54 Å
Te ×4; neighbours 3 Ho at 3.02–3.05 Å, 2 Ba at 3.53 Å
Volume 240.9 Å³ per formula unit, formation energy −295 kcal/mol

* * *

# Crystal structure (±0.7 kcal/mol per atom)

BaI2
Space group Pnma (No. 62), 12 atoms in the conventional cell
Cell: a = 8.802 Å, b = 5.257 Å, c = 10.603 Å
Ba ×4 at 0.2476 0.7500 0.8808; neighbours 9 I at 3.42–3.99 Å
I ×4 at 0.0265 0.7500 0.1680; neighbours 5 Ba at 3.61–3.99 Å
I ×4 at 0.3568 0.2500 0.0702; neighbours 4 Ba at 3.42–3.52 Å
Volume 122.7 Å³ per formula unit, formation energy -146 kcal/mol